# Crystal structures (computed, machine-learned potential, ±3 kJ/mol per atom)

NaMgAl3Si3O16
Space group Cc (No. 9), 96 atoms in the conventional cell
Cell: a = 12.850 Å, b = 12.599 Å, c = 8.889 Å, β = 90.06 °
Na ×4 at 0.9690 0.2536 0.3009; neighbours 10 O at 2.27–3.03 Å
Mg ×4 at 0.0109 0.7487 0.2902; neighbours 5 O at 2.03–2.19 Å
Al ×4 at 0.5020 0.5018 0.2721; neighbours 4 O at 1.72–1.78 Å
Al ×4 at 0.8700 0.3802 0.0142; neighbours 4 O at 1.71–1.78 Å
Al ×4 at 0.1292 0.3809 0.5247; neighbours 4 O at 1.71–1.82 Å
Si ×4 at 0.0026 0.5012 0.2693; neighbours 4 O at 1.60–1.66 Å
Si ×4 at 0.1236 0.1247 0.5297; neighbours 4 O at 1.59–1.69 Å
Si ×4 at 0.8754 0.1265 0.0144; neighbours 4 O at 1.59–1.65 Å
O ×4 at 0.0411 0.1015 0.3957; neighbours 1 Si at 1.62 Å, 1 Al at 1.74 Å, 1 Na at 2.29 Å
O ×4 at 0.9033 0.2489 0.0629; neighbours 1 Si at 1.64 Å, 1 Al at 1.76 Å, 1 Na at 2.28 Å
O ×4 at 0.0380 0.4089 0.3852; neighbours 1 Si at 1.62 Å, 1 Al at 1.74 Å, 1 Na at 2.27 Å
O ×4 at 0.9505 0.8881 0.3649; neighbours 1 Si at 1.65 Å, 1 Al at 1.78 Å, 1 Mg at 2.03 Å
O ×4 at 0.0945 0.7516 0.0900; neighbours 1 Si at 1.69 Å, 1 Al at 1.82 Å, 1 Mg at 2.08 Å, 1 Na at 3.03 Å
O ×4 at 0.9533 0.6064 0.3559; neighbours 1 Si at 1.66 Å, 1 Al at 1.78 Å, 1 Mg at 2.03 Å
O ×4 at 0.4110 0.4460 0.6514; neighbours 1 Si at 1.59 Å, 1 Al at 1.72 Å, 1 Na at 2.94 Å
O ×4 at 0.2564 0.6152 0.9697; neighbours 1 Si at 1.59 Å, 1 Al at 1.71 Å
O ×4 at 0.1017 0.4519 0.6840; neighbours 1 Si at 1.60 Å, 1 Al at 1.71 Å
O ×4 at 0.6036 0.5550 0.6764; neighbours 1 Si at 1.59 Å, 1 Al at 1.72 Å
O ×4 at 0.7403 0.3823 0.9722; neighbours 1 Si at 1.59 Å, 1 Al at 1.71 Å
O ×4 at 0.9138 0.5462 0.6627; neighbours 1 Si at 1.60 Å, 1 Al at 1.71 Å, 1 Na at 2.89 Å
O ×4 at 0.0767 0.2524 0.0152; neighbours 1 Mg at 2.17 Å, 1 Na at 2.89 Å
O ×4 at 0.9149 0.7485 0.0868; neighbours 1 Mg at 2.19 Å, 1 Na at 2.64 Å
O ×4 at 0.2592 0.2975 0.8531; neighbours 1 O at 1.21 Å, 1 Na at 2.81 Å
O ×4 at 0.7591 0.7014 0.8537; neighbours 1 O at 1.21 Å, 1 Na at 2.80 Å
Volume 359.7 Å³ per formula unit, formation energy -5628 kJ/mol

NaMg6Al6Si6O30
Space group Cm (No. 8), 98 atoms in the conventional cell
Cell: a = 11.863 Å, b = 17.864 Å, c = 8.133 Å, β = 118.05 °
Na ×2 at 0.0078 0.0000 0.7971; neighbours 3 O at 2.41 Å
Mg ×4 at 0.4578 0.8192 0.3151; neighbours 5 O at 1.90–2.16 Å
Mg ×4 at 0.5094 0.8706 0.6627; neighbours 5 O at 1.92–2.25 Å
Mg ×4 at 0.5501 0.1865 0.0365; neighbours 5 O at 1.89–2.12 Å
Al ×4 at 0.5002 0.6772 0.6589; neighbours 4 O at 1.69–1.85 Å
Al ×4 at 0.2699 0.9111 0.8378; neighbours 4 O at 1.70–1.86 Å
Al ×4 at 0.7289 0.1025 0.4928; neighbours 4 O at 1.70–1.84 Å
Si ×4 at 0.7388 0.9115 0.1159; neighbours 4 O at 1.60–1.64 Å
Si ×4 at 0.4932 0.6712 0.2771; neighbours 4 O at 1.60–1.63 Å
Si ×4 at 0.2595 0.0865 0.4531; neighbours 4 O at 1.59–1.64 Å
O ×4 at 0.3892 0.6120 0.6439; neighbours 2 Al at 1.72 Å, 1 Na at 2.43 Å
O ×2 at 0.2297 0.0000 0.8691; neighbours 2 Al at 1.71 Å, 1 Na at 2.41 Å
O ×4 at 0.6162 0.3820 0.3685; neighbours 2 Si at 1.60 Å
O ×2 at 0.7504 0.0000 0.1456; neighbours 2 Si at 1.60 Å
O ×4 at 0.4056 0.8736 0.0524; neighbours 1 Al at 1.86 Å, 2 Mg at 2.08–2.16 Å
O ×4 at 0.6045 0.8653 0.5219; neighbours 1 Al at 1.70 Å, 2 Mg at 1.95 Å
O ×4 at 0.4905 0.2348 0.7727; neighbours 1 Al at 1.85 Å, 2 Mg at 2.10–2.14 Å
O ×4 at 0.8745 0.1187 0.1441; neighbours 2 Si at 1.61 Å
O ×2 at 0.2485 0.0000 0.3878; neighbours 2 Si at 1.62 Å
O ×4 at 0.1546 0.8468 0.7981; neighbours 2 Al at 1.69 Å
O ×2 at 0.7204 0.0000 0.5057; neighbours 2 Al at 1.84 Å
O ×4 at 0.6236 0.8848 0.9223; neighbours 1 Si at 1.60 Å, 2 Mg at 1.92–2.00 Å
O ×4 at 0.5053 0.7432 0.1698; neighbours 1 Si at 1.60 Å, 2 Mg at 1.89–2.05 Å
O ×4 at 0.3514 0.1342 0.4020; neighbours 1 Si at 1.59 Å, 2 Mg at 1.90–2.07 Å
O ×4 at 0.6967 0.8730 0.2616; neighbours 1 Si at 1.64 Å, 1 Al at 1.79 Å, 1 Mg at 2.12 Å
O ×4 at 0.4672 0.7105 0.4367; neighbours 1 Si at 1.63 Å, 1 Al at 1.76 Å, 1 Mg at 2.16 Å
O ×4 at 0.3345 0.0913 0.6811; neighbours 1 Si at 1.64 Å, 1 Al at 1.77 Å, 1 Mg at 2.25 Å
Volume 760.6 Å³ per formula unit, formation energy -13300 kJ/mol